Relaxed crystal structures (calculated, machine-learned potential, ±0.7 kcal/mol per atom)

### Li3Ni2FeP3O12
Space group Pm (No. 6), 84 atoms in the conventional cell
Cell: a = 11.083 Å, b = 5.873 Å, c = 13.716 Å, β = 112.42 °
Li: neighbours 6 O at 2.04–2.15 Å
Fe: neighbours 6 O at 2.04–2.21 Å
Ni: neighbours 6 O at 2.02–2.14 Å
P: neighbours 4 O at 1.52–1.56 Å
O: neighbours 1 P at 1.52–1.56 Å, 1 to 2 Li at 2.04–2.15 Å, 0 to 1 Fe at 2.04–2.21 Å, 0 to 2 Ni at 2.02–2.14 Å
Volume 206.3 Å³ per formula unit, formation energy -1128 kcal/mol

### Li7NiFe3P6O24
Space group R3 (No. 146), 123 atoms in the conventional cell
Cell: a = 8.272 Å, c = 22.514 Å
Li ×9 at 0.6199 0.9768 0.2116
Li ×9 at 0.6532 0.7017 0.1184
Li ×3 at 0.6667 0.3333 0.2936
Fe ×3 at 0.3333 0.6667 0.3121
Fe ×3 at 0.6667 0.3333 0.1750
Fe ×3 at 0.3333 0.6667 0.0196
Ni ×3 at 0.0000 0.0000 0.1505
P ×9 at 0.7062 0.7047 0.2495
P ×9 at 0.6655 0.0399 0.0815
O ×9 at 0.7578 0.5514 0.2345
O ×9 at 0.4933 0.6073 0.2561
O ×9 at 0.7550 0.8416 0.1969
O ×9 at 0.2001 0.0072 0.3055
O ×9 at 0.5745 0.0936 0.1344
O ×9 at 0.8653 0.0981 0.0979
O ×9 at 0.8684 0.5228 0.0254
O ×9 at 0.5451 0.8272 0.0776
Volume 444.7 Å³ per formula unit, formation energy -2275 kcal/mol
Same arrangement of atoms: Li7CoCr3P6O24

### Li7Ni3FeP6O24
Space group R3 (No. 146), 123 atoms in the conventional cell
Cell: a = 8.213 Å, c = 22.296 Å
Li ×9 at 0.9732 0.6097 0.2881
Li ×3 at 0.3333 0.6667 0.2077
Li ×9 at 0.2895 0.9775 0.0467
Fe ×3 at 0.0000 0.0000 0.1440
Ni ×3 at 0.3333 0.6667 0.3229
Ni ×3 at 0.6667 0.3333 0.1895
Ni ×3 at 0.3333 0.6667 0.0144
P ×9 at 0.2855 0.9981 0.2497
P ×9 at 0.9685 0.6277 0.0838
O ×9 at 0.9169 0.1429 0.3044
O ×9 at 0.4972 0.1251 0.2509
O ×9 at 0.2015 0.0156 0.1925
O ×9 at 0.2307 0.7926 0.2621
O ×9 at 0.8855 0.5225 0.1404
O ×9 at 0.0638 0.8421 0.0892
O ×9 at 0.1194 0.5727 0.0651
O ×9 at 0.4213 0.2456 0.0321
Volume 434.1 Å³ per formula unit, formation energy -2153 kcal/mol
Same arrangement of atoms: Li7Co3FeP6O24

### Li6NiFe3P6O24
Space group P1 (No. 1), 40 atoms in the conventional cell
Cell: a = 8.164 Å, b = 8.188 Å, c = 8.807 Å, α = 90.26 °, β = 117.04 °, γ = 119.27 °
Li ×1 at 0.8124 0.0494 0.1346
Li ×1 at 0.6034 0.4173 0.3638
Li ×1 at 0.1808 0.7547 0.3696
Li ×1 at 0.3973 0.5590 0.6310
Li ×1 at 0.1810 0.9250 0.8606
Li ×1 at 0.8165 0.2183 0.6294
Fe ×1 at 0.3036 0.1450 0.4585
Fe ×1 at 0.7066 0.3458 0.0631
Fe ×1 at 0.2917 0.6317 0.9332
Ni ×1 at 0.6887 0.8312 0.5381
P ×1 at 0.2087 0.4486 0.2510
P ×1 at 0.7899 0.7470 0.2555
P ×1 at 0.4986 0.0257 0.2534
P ×1 at 0.5032 0.9432 0.7434
P ×1 at 0.2101 0.2332 0.7529
P ×1 at 0.7884 0.5341 0.7449
O ×1 at 0.7836 0.4890 0.9096
O ×1 at 0.6264 0.0928 0.9213
O ×1 at 0.3027 0.3211 0.3059
O ×1 at 0.3998 0.2652 0.9326
O ×1 at 0.9737 0.3359 0.2147
O ×1 at 0.3451 0.6358 0.4070
O ×1 at 0.9791 0.9608 0.3137
O ×1 at 0.8605 0.6085 0.2391
O ×1 at 0.6223 0.2362 0.2480
O ×1 at 0.3207 0.9603 0.5977
O ×1 at 0.6744 0.9805 0.6927
O ×1 at 0.2891 0.2914 0.6205
O ×1 at 0.7182 0.6928 0.3936
O ×1 at 0.3296 0.9896 0.3031
O ×1 at 0.6828 0.0067 0.4013
O ×1 at 0.3901 0.7365 0.7593
O ×1 at 0.1327 0.3665 0.7684
O ×1 at 0.0267 0.0188 0.6921
O ×1 at 0.6474 0.3413 0.5916
O ×1 at 0.0220 0.6415 0.7799
O ×1 at 0.6040 0.7198 0.0784
O ×1 at 0.6952 0.6630 0.6882
O ×1 at 0.3823 0.8881 0.0708
O ×1 at 0.2108 0.4996 0.0876
Volume 437.5 Å³ per formula unit, formation energy -2167 kcal/mol